Polymorphs of NaO8 (computed, from a machine-learned potential, ±6 kJ/mol)

a) P-1, 158.5 Å³ per formula unit, relative energy 12.7 kJ/mol
   Na: 7 O at 2.29–2.97 Å
   O: 1 to 2 O at 1.21–1.35 Å, 0 to 3 Na at 2.29–2.97 Å

b) P2_1/c, 149.4 Å³ per formula unit, relative energy 0.0 kJ/mol
   Na: 10 O at 2.30–3.05 Å
   O: 1 to 2 O at 1.21–1.35 Å, 0 to 3 Na at 2.30–3.05 Å


Polymorphs of Na2O (±1.9 kJ/mol)

a) P1, 45.5 Å³ per formula unit, relative energy 35.1 kJ/mol; a = 11.208 Å, b = 11.216 Å, c = 12.438 Å, α = 98.3 °, β = 90.1 °, γ = 90.4 °
   Na: 3 to 4 O at 2.12–3.02 Å
   O: 6 to 9 Na at 2.12–3.02 Å
b) P1, 51.2 Å³ per formula unit, relative energy 54.6 kJ/mol; a = 11.849 Å, b = 11.913 Å, c = 12.494 Å, α = 95.7 °, β = 96.2 °, γ = 92.4 °
   Na: 2 to 5 O at 2.12–3.04 Å
   O: 6 to 8 Na at 2.12–3.04 Å, 0 to 1 O at 1.53–1.55 Å
c) R-3m, 50.6 Å³ per formula unit, relative energy 27.8 kJ/mol; a = 3.756 Å, c = 24.843 Å
   Na: 3 to 4 O at 2.32–2.44 Å
   O: 7 Na at 2.32–2.44 Å
d) Fm-3m, 41.5 Å³ per formula unit, relative energy 0.0 kJ/mol; a = 5.497 Å
   Na: 4 O at 2.38 Å
   O: 8 Na at 2.38 Å


Reaction energies between solids at 0 K

3 Na2O + Lu2S3 → 3 Na2S + Lu2O3   -6.87 ± 0.3 eV
2 Be3N2 + 3 HfO2 → 6 BeO + Hf3N4   -2.97 ± 0.6 eV


Na5LO5, L = V, Nb and Ta, space group C2/c (No. 15) (±0.03 eV/atom)

compound,a (Å),b (Å),c (Å),β (°),volume per formula unit (Å³),L–O distance (Å),formation energy from the elements (eV/atom)
Na5VO5,6.135,9.844,9.836,107.5,141.6,1.76,-1.997
Na5NbO5,6.256,10.172,9.976,106.6,152.1,1.89,-2.172
Na5TaO5,6.259,10.175,9.981,106.7,152.2,1.89,-2.243


Reaction energies between solids at 0 K

2 Na2O + 5 SnO2 = Na4Sn5O12   -1.75 ± 0.3 eV
MnO2 + ReO2 = MnReO4   -0.47 ± 0.1 eV
3 MoO2 + 2 CrO3 = Cr2Mo3O12   -4.59 ± 0.3 eV
P2O5 + Sb2O5 = 2 SbPO5   -2.30 ± 0.2 eV
As2S3 + 3 Ag2S = 2 Ag3AsS3   -0.47 ± 0.3 eV
SrSe + Ce2Se3 = SrCe2Se4   -0.11 ± 0.2 eV


Polymorphs of NaO2 (±0.5 kcal/mol)

a) Pnma, 36.8 Å³ per formula unit, relative energy 0.0 kcal/mol; a = 6.669 Å, b = 5.296 Å, c = 8.341 Å
   Na (0.444, 0.750, 0.616): 8 O at 2.35–2.41 Å
   Na (0.977, 0.750, 0.365): 8 O at 2.40–2.49 Å
   O (0.250, 0.962, 0.957): 1 O at 1.34 Å, 4 Na at 2.40–2.49 Å
   O (0.737, 0.969, 0.703): 1 O at 1.34 Å, 4 Na at 2.35–2.48 Å
b) Pnnm, 40.2 Å³ per formula unit, relative energy 1.2 kcal/mol; a = 4.340 Å, b = 5.507 Å, c = 3.361 Å
   Na (0.500, 0.000, 0.500): 6 O at 2.36–2.41 Å
   O (0.386, 0.419, 0.500): 1 O at 1.33 Å, 3 Na at 2.36–2.41 Å
c) C2/m, 39.2 Å³ per formula unit, relative energy 2.2 kcal/mol; a = 5.819 Å, b = 4.169 Å, c = 3.885 Å, β = 123.6 °
   Na (0.500, 0.500, 0.000): 8 O at 2.40–2.54 Å
   O (0.500, 0.840, 0.500): 1 O at 1.34 Å, 4 Na at 2.40–2.54 Å


NaXO2, X = La, Ce, Sm, Eu, Dy and Lu, space group R-3m (No. 166) (±0.03 eV/atom)

compound: NaLaO2, NaCeO2, NaSmO2, NaEuO2, NaDyO2, NaLuO2
a (Å): 3.655, 3.597, 3.495, 3.475, 3.404, 3.317
c (Å): 16.603, 16.571, 16.494, 16.504, 16.454, 16.409
volume per formula unit (Å³): 64.0, 61.9, 58.1, 57.5, 55.0, 52.1
X–O distance (Å): 2.43, 2.40, 2.34, 2.33, 2.29, 2.24
formation energy from the elements (eV/atom): -2.884, -2.935, -2.979, -2.781, -3.083, -3.162


Reaction energies between solids at 0 K

3 Na2O + Be3N2 = 2 Na3N + 3 BeO
Formation energies (eV): Na2O -4.29; Be3N2 -6.23; Na3N 0.82; BeO -6.33.
ΔE = 2×(0.82) + 3×(-6.33) − 3×(-4.29) − 1×(-6.23) = 1.75 ± 0.5 eV

Mg3N2 + 3 CaO = 3 MgO + Ca3N2
Formation energies (eV): Mg3N2 -4.535; CaO -6.584; MgO -6.257; Ca3N2 -4.216.
ΔE = 3×(-6.257) + 1×(-4.216) − 1×(-4.535) − 3×(-6.584) ≈ 1.30 ± 0.4 eV

3 CdI2 + 2 LaCl3 = 3 CdCl2 + 2 LaI3
Formation energies (eV): CdI2 -2.130; LaCl3 -11.148; CdCl2 -4.087; LaI3 -6.978.
ΔE = 3×(-4.087) + 2×(-6.978) − 3×(-2.130) − 2×(-11.148) ≈ 2.47 ± 0.12 eV


3 Na2O + Gd2S3 = 3 Na2S + Gd2O3
Formation energies (kcal/mol): Na2O -98.9; Gd2S3 -276.1; Na2S -88.8; Gd2O3 -439.6.
ΔE = 3×(-88.8) + 1×(-439.6) − 3×(-98.9) − 1×(-276.1) ≈ -133 ± 7 kcal/mol

3 CaS + Nd2Te3 = 3 CaTe + Nd2S3
Formation energies (kcal/mol): CaS -113.6; Nd2Te3 -198.7; CaTe -87.4; Nd2S3 -279.2.
ΔE = 3×(-87.4) + 1×(-279.2) − 3×(-113.6) − 1×(-198.7) ≈ -2 ± 8 kcal/mol

Li2S + CdTe = Li2Te + CdS
Formation energies (kcal/mol): Li2S -106.9; CdTe -24.5; Li2Te -83.1; CdS -36.9.
ΔE = 1×(-83.1) + 1×(-36.9) − 1×(-106.9) − 1×(-24.5) ≈ 11 ± 3 kcal/mol


Polymorphs of Na2O9 (±7 meV/atom)

1) P1, 206.3 Å³ per formula unit, energy above the lowest 0 meV/atom; a = 4.415 Å, b = 11.763 Å, c = 16.096 Å, α = 89.9 °, β = 89.9 °, γ = 80.8 °
   Na: 7 to 8 O at 2.29–3.02 Å
   O: 1 O at 1.20–1.35 Å, 0 to 4 Na at 2.29–3.02 Å
2) P1, 195.8 Å³ per formula unit, energy above the lowest 11 meV/atom; a = 6.767 Å, b = 10.131 Å, c = 11.464 Å, α = 88.3 °, β = 89.9 °, γ = 85.6 °
   Na: 6 to 7 O at 2.24–3.03 Å
   O: 1 O at 1.20–1.35 Å, 0 to 3 Na at 2.24–3.03 Å